Crystal structure (computed, machine-learned potential, ±3 kJ/mol per atom)

### Li2Fe2P2O9
Space group P2_1 (No. 4), 60 atoms in the conventional cell
Cell: a = 5.651 Å, b = 8.241 Å, c = 15.566 Å, β = 90.40 °
Li ×2 at 0.7912 0.5401 0.0643
Li ×2 at 0.2211 0.4875 0.4649
Li ×2 at 0.7287 0.0147 0.9620
Li ×2 at 0.2992 0.9574 0.5674
Fe ×2 at 0.7489 0.5002 0.7490
Fe ×2 at 0.2490 0.4999 0.7493
Fe ×2 at 0.4994 0.2987 0.1876
Fe ×2 at 0.9981 0.2013 0.6869
P ×2 at 0.0018 0.3310 0.3131
P ×2 at 0.4960 0.2939 0.5921
P ×2 at 0.9971 0.2061 0.0928
P ×2 at 0.5011 0.1691 0.8124
O ×2 at 0.4984 0.5083 0.2359
O ×2 at 0.4983 0.4335 0.6601
O ×2 at 0.9983 0.4289 0.6786
O ×2 at 0.4816 0.3719 0.5046
O ×2 at 0.9936 0.3641 0.4087
O ×2 at 0.2220 0.3127 0.1030
O ×2 at 0.7787 0.3169 0.1070
O ×2 at 0.7262 0.2645 0.7859
O ×2 at 0.2738 0.2645 0.7859
O ×2 at 0.2270 0.2355 0.2871
O ×2 at 0.7744 0.2358 0.2862
O ×2 at 0.7217 0.1879 0.6018
O ×2 at 0.2787 0.1825 0.6071
O ×2 at 0.4959 0.1361 0.9081
O ×2 at 0.9857 0.1279 0.0053
O ×2 at 0.4983 0.0713 0.1795
O ×2 at 0.9990 0.0668 0.1609
O ×2 at 0.9968 0.9918 0.7352
Volume 181.2 Å³ per formula unit, formation energy -3289 kJ/mol